Relaxed crystal structures (computed, machine-learned potential, ±5 kJ/mol per atom)

KSc2F7
Space group Cmmm (No. 65), 20 atoms in the conventional cell
Cell: a = 6.509 Å, b = 10.557 Å, c = 4.026 Å
K ×2 at 0.0000 0.5000 0.0000
Sc ×4 at 0.0000 0.1930 0.5000
F ×4 at 0.0000 0.2026 0.0000
F ×8 at 0.6893 0.8554 0.5000
F ×2 at 0.0000 0.0000 0.5000
Volume 138.3 Å³ per formula unit, formation energy -3937 kJ/mol

Na3In
Space group Fm-3m (No. 225), 16 atoms in the conventional cell
Cell: a = 7.746 Å
Na ×8 at 0.2500 0.7500 0.2500
Na ×4 at 0.0000 0.0000 0.0000
In ×4 at 0.0000 0.0000 0.5000
Volume 116.2 Å³ per formula unit, formation energy -15 kJ/mol
Same arrangement of atoms: Na3B, Na3Ni